## Relaxed crystal structures (calculated, ±5 kJ/mol per atom)

Tm2CuGe6
Space group Cm (No. 8), 18 atoms in the conventional cell
Cell: a = 20.958 Å, b = 3.940 Å, c = 4.089 Å, β = 90.48 °
Tm ×2 at 0.7777 0.0000 0.5110; neighbours 10 Ge at 2.92–3.11 Å, 6 Tm at 3.94–4.09 Å
Tm ×2 at 0.6133 0.5000 0.5067; neighbours 4 Cu at 2.98–3.17 Å, 10 Ge at 3.03–3.37 Å, 6 Tm at 3.94–4.09 Å
Cu ×2 at 0.5574 0.0000 0.0384; neighbours 5 Ge at 2.30–2.47 Å, 4 Tm at 2.98–3.17 Å
Ge ×2 at 0.9967 0.5000 0.5181; neighbours 2 Cu at 2.35–2.47 Å, 3 Ge at 2.47–2.63 Å, 2 Tm at 3.14 Å
Ge ×2 at 0.8797 0.5000 0.4506; neighbours 3 Ge at 2.47–2.65 Å, 2 Tm at 2.92 Å
Ge ×2 at 0.9954 0.0000 0.9455; neighbours 2 Cu at 2.39 Å, 3 Ge at 2.47–2.63 Å, 2 Tm at 3.07–3.36 Å
Ge ×2 at 0.8787 0.0000 0.0166; neighbours 3 Ge at 2.47–2.65 Å, 2 Tm at 2.94 Å
Ge ×2 at 0.6667 0.0000 0.0029; neighbours 1 Cu at 2.30 Å, 2 Ge at 2.51 Å, 6 Tm at 3.03–3.11 Å
Ge ×2 at 0.7409 0.5000 0.0101; neighbours 2 Ge at 2.51 Å, 6 Tm at 2.94–3.37 Å
Volume 168.8 Å³ per formula unit, formation energy -381 kJ/mol

CaCr2P2O10
Space group C2/c (No. 15), 60 atoms in the conventional cell
Cell: a = 7.116 Å, b = 11.462 Å, c = 8.612 Å, β = 114.40 °
Ca ×4 at 0.0000 0.8762 0.2500; neighbours 8 O at 2.35–2.65 Å
Cr ×4 at 0.7500 0.7500 0.5000; neighbours 6 O at 1.69–2.00 Å
Cr ×4 at 0.0000 0.5000 0.0000; neighbours 6 O at 1.90–2.00 Å
P ×8 at 0.7082 0.6248 0.1653; neighbours 4 O at 1.53 Å
O ×8 at 0.5227 0.6333 0.4505; neighbours 1 P at 1.53 Å, 1 Cr at 2.00 Å, 1 Ca at 2.65 Å
O ×8 at 0.0904 0.6351 0.9218; neighbours 2 Cr at 1.69–1.90 Å
O ×8 at 0.7539 0.4835 0.7799; neighbours 1 P at 1.53 Å, 1 Cr at 1.99 Å, 1 Ca at 2.35 Å
O ×8 at 0.1806 0.6151 0.4528; neighbours 1 P at 1.53 Å, 1 Cr at 2.00 Å, 1 Ca at 2.63 Å
O ×8 at 0.2791 0.7665 0.7794; neighbours 1 P at 1.54 Å, 1 Cr at 2.00 Å, 1 Ca at 2.35 Å
Volume 159.9 Å³ per formula unit, formation energy -3662 kJ/mol

SrCu2SnS4
Space group P3_121 (No. 152), 24 atoms in the conventional cell
Cell: a = 6.262 Å, c = 15.489 Å
Sr ×3 at 0.5598 0.0000 0.3333; neighbours 8 S at 3.11–3.32 Å
Cu ×6 at 0.4176 0.3435 0.7551; neighbours 4 S at 2.28–2.38 Å
Sn ×3 at 0.7061 0.0000 0.8333; neighbours 4 S at 2.38 Å
S ×6 at 0.7602 0.6482 0.8344; neighbours 2 Cu at 2.28–2.38 Å, 1 Sn at 2.39 Å, 2 Sr at 3.11–3.18 Å
S ×6 at 0.9645 0.4532 0.0466; neighbours 2 Cu at 2.28–2.36 Å, 1 Sn at 2.38 Å, 2 Sr at 3.11–3.32 Å
Volume 175.3 Å³ per formula unit, formation energy -749 kJ/mol

Ba2UP2O10
Space group C2/m (No. 12), 30 atoms in the conventional cell
Cell: a = 12.546 Å, b = 5.434 Å, c = 6.925 Å, β = 103.26 °
Ba ×4 at 0.8378 0.0000 0.2935; neighbours 11 O at 2.65–3.26 Å
U ×2 at 0.5000 0.0000 0.0000; neighbours 6 O at 1.79–2.30 Å
P ×4 at 0.8509 0.0000 0.7770; neighbours 4 O at 1.51–1.56 Å
O ×4 at 0.5281 0.0000 0.7583; neighbours 1 U at 1.79 Å, 2 Ba at 3.26 Å
O ×8 at 0.8570 0.2269 0.9179; neighbours 1 P at 1.56 Å, 1 U at 2.30 Å, 2 Ba at 2.94 Å
O ×4 at 0.7423 0.0000 0.6262; neighbours 1 P at 1.51 Å, 3 Ba at 2.83–2.99 Å
O ×4 at 0.9479 0.0000 0.6818; neighbours 1 P at 1.51 Å, 2 Ba at 2.65–2.73 Å
Volume 229.7 Å³ per formula unit, formation energy -4643 kJ/mol

---

## Relaxed crystal structure (±0.05 eV per atom)

Mg2Si3
Space group C2/m (No. 12), 40 atoms in the conventional cell
Cell: a = 11.488 Å, b = 3.556 Å, c = 17.873 Å, β = 102.35 °
Mg ×4 at 0.4941 0.5000 0.2998; neighbours 8 Si at 2.83–3.10 Å, 4 Mg at 3.17–3.35 Å
Mg ×4 at 0.6462 0.0000 0.4477; neighbours 4 Si at 2.64–3.03 Å, 4 Mg at 3.23–3.35 Å
Mg ×4 at 0.2122 0.5000 0.7979; neighbours 8 Si at 2.72–3.04 Å, 3 Mg at 2.90–3.17 Å
Mg ×4 at 0.3952 0.5000 0.9374; neighbours 6 Si at 2.69–2.80 Å, 2 Mg at 2.90–2.92 Å
Si ×4 at 0.9106 0.0000 0.4508; neighbours 3 Si at 2.40–2.45 Å, 4 Mg at 2.72–3.05 Å
Si ×4 at 0.8399 0.5000 0.3578; neighbours 4 Si at 2.45–2.51 Å, 3 Mg at 2.72–2.86 Å
Si ×4 at 0.4223 0.0000 0.8211; neighbours 3 Si at 2.39–2.51 Å, 6 Mg at 2.80–3.10 Å
Si ×4 at 0.6708 0.0000 0.9601; neighbours 2 Si at 2.57 Å, 4 Mg at 2.69–3.04 Å
Si ×4 at 0.5771 0.5000 0.8620; neighbours 4 Si at 2.51–2.57 Å, 4 Mg at 2.72–2.83 Å
Si ×4 at 0.6892 0.0000 0.3082; neighbours 3 Si at 2.39–2.51 Å, 5 Mg at 2.64–2.99 Å
Volume 89.1 Å³ per formula unit, formation energy 0.79 eV per formula unit